Crystal structures (computed, from a machine-learned potential, ±5 kJ/mol per atom)

### SmIrSi3
Space group I4mm (No. 107), 10 atoms in the conventional cell
Cell: a = 4.185 Å, c = 9.757 Å
Sm ×2 at 0.5000 0.5000 0.5013; neighbours 12 Si at 3.07–3.33 Å, 5 Ir at 3.32–3.37 Å, 4 Sm at 4.18 Å
Si ×2 at 0.0000 0.0000 0.5854; neighbours 1 Ir at 2.33 Å, 4 Si at 2.56 Å, 4 Sm at 3.07 Å
Si ×4 at 0.0000 0.5000 0.7362; neighbours 2 Ir at 2.35 Å, 2 Si at 2.56 Å, 4 Sm at 3.10–3.33 Å
Ir ×2 at 0.5000 0.5000 0.8469; neighbours 5 Si at 2.33–2.35 Å, 5 Sm at 3.32–3.37 Å
Volume 85.4 Å³ per formula unit, formation energy -398 kJ/mol

### Co2SnO4
Space group P1 (No. 1), 70 atoms in the conventional cell
Cell: a = 6.100 Å, b = 6.123 Å, c = 24.816 Å, α = 96.04 °, β = 91.00 °, γ = 119.10 °
Co: neighbours 4 to 6 O at 1.94–2.20 Å
Sn: neighbours 4 to 6 O at 1.94–2.15 Å
O: neighbours 1 to 4 Co at 1.94–2.20 Å, 0 to 3 Sn at 1.94–2.15 Å
Volume 80.3 Å³ per formula unit, formation energy -1051 kJ/mol

### Ga4Bi3As
Space group R3m (No. 160), 24 atoms in the conventional cell
Cell: a = 4.335 Å, c = 42.651 Å
Ga ×3 at 0.6667 0.3333 0.2759; neighbours 1 As at 2.45 Å, 3 Bi at 2.69 Å
Ga ×3 at 0.0000 0.0000 0.1894; neighbours 4 Bi at 2.69–2.71 Å
Ga ×3 at 0.3333 0.6667 0.1028; neighbours 4 Bi at 2.68–2.72 Å
Ga ×3 at 0.6667 0.3333 0.0161; neighbours 3 As at 2.59 Å, 1 Bi at 2.73 Å
Bi ×3 at 0.0000 0.0000 0.2529; neighbours 4 Ga at 2.69–2.71 Å
Bi ×3 at 0.3333 0.6667 0.1665; neighbours 4 Ga at 2.69–2.72 Å
Bi ×3 at 0.6667 0.3333 0.0801; neighbours 4 Ga at 2.68–2.73 Å
As ×3 at 0.0000 0.0000 0.0001; neighbours 4 Ga at 2.45–2.59 Å
Volume 231.3 Å³ per formula unit, formation energy -44 kJ/mol